## Relaxed crystal structures (computed, machine-learned potential, ±1.2 kcal/mol per atom)

CaMg14Ti
Space group Amm2 (No. 38), 32 atoms in the conventional cell
Cell: a = 10.281 Å, b = 6.512 Å, c = 11.160 Å
Ca ×2 at 0.0000 0.5000 0.8308
Mg ×2 at 0.5000 0.5000 0.8340
Mg ×2 at 0.5000 0.0000 0.8332
Mg ×4 at 0.0000 0.2512 0.5802
Mg ×4 at 0.5000 0.2456 0.5839
Mg ×8 at 0.2517 0.2579 0.4157
Mg ×4 at 0.2577 0.5000 0.6620
Mg ×4 at 0.2389 0.0000 0.6721
Ti ×2 at 0.0000 0.0000 0.8424
Volume 373.5 Å³ per formula unit, formation energy 26 kcal/mol

CaMg6Ti
Space group P-6m2 (No. 187), 8 atoms in the conventional cell
Cell: a = 6.486 Å, c = 5.105 Å
Ca ×1 at 0.0000 0.0000 0.5000
Mg ×3 at 0.5061 0.4939 0.5000
Mg ×3 at 0.1727 0.8273 0.0000
Ti ×1 at 0.6667 0.3333 0.0000
Volume 186.0 Å³ per formula unit, formation energy 17 kcal/mol
Same arrangement of atoms: NaMg6V, NaMg6Zr, SrMg6Mo, LiMg6V